## Crystal structures (calculated, ±5 kJ/mol per atom)

LaScGe
Space group I4/mmm (No. 139), 12 atoms in the conventional cell
Cell: a = 4.359 Å, c = 16.124 Å
La ×4 at 0.0000 0.0000 0.6761
Sc ×4 at 0.0000 0.5000 0.5000
Ge ×4 at 0.0000 0.0000 0.8806
Volume 76.6 Å³ per formula unit, formation energy -229 kJ/mol

TlLaGeSe4
Space group P2_1/c (No. 14), 56 atoms in the conventional cell
Cell: a = 11.429 Å, b = 7.111 Å, c = 19.072 Å, β = 90.10 °
La ×4 at 0.8950 0.2284 0.4343
La ×4 at 0.3949 0.2290 0.0657
Tl ×4 at 0.7524 0.6679 0.1982
Tl ×4 at 0.2516 0.8330 0.8016
Ge ×4 at 0.4444 0.7176 0.1132
Ge ×4 at 0.9439 0.7843 0.8868
Se ×4 at 0.0021 0.4685 0.3151
Se ×4 at 0.5025 0.4692 0.1849
Se ×4 at 0.6406 0.1238 0.4956
Se ×4 at 0.7955 0.5922 0.8408
Se ×4 at 0.1401 0.1244 0.0045
Se ×4 at 0.9051 0.4295 0.0844
Se ×4 at 0.2963 0.9096 0.1592
Se ×4 at 0.5954 0.5718 0.5843
Volume 193.8 Å³ per formula unit, formation energy -744 kJ/mol

LaTiGe3
Space group P6_3/mmc (No. 194), 10 atoms in the conventional cell
Cell: a = 6.272 Å, c = 5.897 Å
La ×2 at 0.6667 0.3333 0.2500
Ti ×2 at 0.0000 0.0000 0.5000
Ge ×6 at 0.1973 0.8027 0.2500
Volume 100.4 Å³ per formula unit, formation energy -361 kJ/mol

LaTiGe
Space group P4/nmm (No. 129), 6 atoms in the conventional cell, origin choice 2
Cell: a = 4.150 Å, c = 8.080 Å
La ×2 at 0.2500 0.2500 0.3475
Ti ×2 at 0.7500 0.2500 0.0000
Ge ×2 at 0.7500 0.7500 0.2175
Volume 69.6 Å³ per formula unit, formation energy -195 kJ/mol